Relaxed crystal structure (computed, from a machine-learned potential, ±0.03 eV per atom)

### Ge2N2O
Space group Pc (No. 7), 20 atoms in the conventional cell
Cell: a = 5.266 Å, b = 8.267 Å, c = 5.830 Å, β = 115.25 °
Ge ×2 at 0.4678 0.0235 0.2860; neighbours 1 O at 1.77 Å, 3 N at 1.80–1.82 Å
Ge ×2 at 0.4577 0.4045 0.2429; neighbours 4 N at 1.83–1.86 Å
Ge ×2 at 0.9048 0.2159 0.1511; neighbours 1 O at 1.79 Å, 3 N at 1.81–1.85 Å
Ge ×2 at 0.0520 0.6992 0.2031; neighbours 2 O at 1.77 Å, 2 N at 1.84 Å
N ×2 at 0.2816 0.2130 0.2502; neighbours 3 Ge at 1.81–1.84 Å
N ×2 at 0.6788 0.0389 0.1077; neighbours 3 Ge at 1.80–1.83 Å
N ×2 at 0.8313 0.3513 0.3686; neighbours 3 Ge at 1.84–1.85 Å
N ×2 at 0.3385 0.5614 0.3963; neighbours 3 Ge at 1.83–1.86 Å
O ×2 at 0.1813 0.8882 0.1584; neighbours 2 Ge at 1.77 Å
O ×2 at 0.8062 0.7101 0.3357; neighbours 2 Ge at 1.77–1.79 Å
Volume 57.4 Å³ per formula unit, formation energy -3.13 eV per formula unit